Crystal structure (calculated, from a machine-learned potential, ±0.03 eV/atom)

### MgZn4Ti2O8
Space group Imm2 (No. 44), 30 atoms in the conventional cell
Cell: a = 5.741 Å, b = 6.024 Å, c = 9.735 Å
Mg ×2 at 0.0000 0.5000 0.0835; neighbours 4 O at 1.87–1.97 Å
Ti ×4 at 0.2282 0.0000 0.8119; neighbours 5 O at 1.86–2.12 Å, 1 Ti at 2.62 Å
Zn ×2 at 0.0000 0.5000 0.8228; neighbours 4 O at 1.92–2.05 Å
Zn ×4 at 0.5000 0.7319 0.0180; neighbours 5 O at 2.03–2.13 Å
Zn ×2 at 0.0000 0.0000 0.1514; neighbours 4 O at 1.95–2.08 Å
O ×4 at 0.7407 0.5000 0.9669; neighbours 1 Mg at 1.87 Å, 3 Zn at 2.03–2.05 Å
O ×4 at 0.5000 0.2831 0.2321; neighbours 2 Zn at 1.92–2.09 Å, 2 Ti at 2.01 Å
O ×4 at 0.0000 0.2916 0.2392; neighbours 1 Zn at 1.95 Å, 1 Mg at 1.97 Å, 2 Ti at 2.12 Å
O ×4 at 0.7404 0.0000 0.0017; neighbours 1 Ti at 1.86 Å, 3 Zn at 2.08–2.13 Å
Volume 168.3 Å³ per formula unit, formation energy -2.193 eV/atom